Polymorphs of Gd2P4O13 (calculated, from a machine-learned potential, ±12 kJ/mol)

a) P2_1/c, 268.9 Å³ per formula unit, relative energy 34.5 kJ/mol; a = 9.304 Å, b = 8.735 Å, c = 14.004 Å, β = 109.1 °
   Gd: 7 O at 2.23–2.68 Å
   P: 4 O at 1.48–1.60 Å
   O: 1 to 2 P at 1.48–1.60 Å, 0 to 2 Gd at 2.23–2.68 Å

b) C222_1, 266.1 Å³ per formula unit, relative energy 0.0 kJ/mol; a = 7.076 Å, b = 17.454 Å, c = 8.617 Å
   Gd: 7 O at 2.25–2.53 Å
   P: 4 O at 1.48–1.61 Å
   O: 1 to 2 P at 1.48–1.61 Å, 0 to 2 Gd at 2.25–2.53 Å

c) C2/c, 248.4 Å³ per formula unit, relative energy 10.7 kJ/mol; a = 11.805 Å, b = 6.769 Å, c = 12.960 Å, β = 106.4 °
   Gd: 8 O at 2.25–2.59 Å
   P: 4 O at 1.48–1.59 Å
   O: 1 to 2 P at 1.48–1.59 Å, 0 to 2 Gd at 2.25–2.59 Å

d) P2_1/c, 281.3 Å³ per formula unit, relative energy 61.1 kJ/mol; a = 9.152 Å, b = 9.008 Å, c = 14.465 Å, β = 109.3 °
   Gd: 7 O at 2.26–2.66 Å
   P: 4 O at 1.48–1.60 Å
   O: 1 to 2 P at 1.48–1.60 Å, 0 to 2 Gd at 2.26–2.66 Å